Relaxed crystal structures (calculated, ±5 kJ/mol per atom)

ScPtSn
Space group P-62c (No. 190), 18 atoms in the conventional cell
Cell: a = 7.341 Å, c = 7.309 Å
Sc ×6 at 0.4065 0.0207 0.2500; neighbours 5 Pt at 2.84–2.99 Å, 6 Sn at 3.04–3.23 Å, 6 Sc at 3.66–4.12 Å
Sn ×6 at 0.2728 0.2728 0.0000; neighbours 4 Pt at 2.71 Å, 6 Sc at 3.04–3.23 Å, 2 Sn at 3.47 Å
Pt ×2 at 0.0000 0.0000 0.7500; neighbours 6 Sn at 2.71 Å, 3 Sc at 2.91 Å
Pt ×4 at 0.6667 0.3333 0.9631; neighbours 3 Sn at 2.71 Å, 6 Sc at 2.84–2.99 Å, 1 Pt at 3.11 Å
Volume 56.9 Å³ per formula unit, formation energy -312 kJ/mol

Sc2PtZn
Space group Fm-3m (No. 225), 16 atoms in the conventional cell
Cell: a = 6.578 Å
Sc ×8 at 0.2500 0.7500 0.7500; neighbours 4 Pt at 2.85 Å, 4 Zn at 2.85 Å, 6 Sc at 3.29 Å
Zn ×4 at 0.0000 0.0000 0.0000; neighbours 8 Sc at 2.85 Å
Pt ×4 at 0.5000 0.0000 0.0000; neighbours 8 Sc at 2.85 Å
Volume 71.1 Å³ per formula unit, formation energy -314 kJ/mol